# Crystal structures of ZnGeO3 (calculated, ±7 meV/atom)

a) R-3, 48.6 Å³ per formula unit, energy above the lowest 0 meV/atom
   Zn: 6 O at 1.99–2.28 Å
   Ge: 6 O at 1.86–1.92 Å, 3 Ge at 2.87 Å
   O: 2 Ge at 1.86–1.92 Å, 2 Zn at 1.99–2.28 Å

b) R3c, 46.7 Å³ per formula unit, energy above the lowest 68 meV/atom
   Zn: 6 O at 1.97–2.25 Å
   Ge: 6 O at 1.86–1.94 Å
   O: 2 Ge at 1.86–1.94 Å, 2 Zn at 1.97–2.25 Å

c) Amm2, 56.7 Å³ per formula unit, energy above the lowest 131 meV/atom
   Zn: 6 O at 2.00–2.23 Å
   Ge: 5 O at 1.73–1.87 Å
   O: 2 Ge at 1.87 Å, 2 Zn at 2.23 Å
   O: 1 Ge at 1.73 Å, 2 Zn at 2.00 Å
   O: 2 Ge at 1.86 Å, 2 Zn at 2.07 Å

# Crystal structures of ZnGeP2

A) I-42d, 79.4 Å³ per formula unit, relative energy 0 meV/atom; a = 5.452 Å, c = 10.686 Å
   Zn (0.500, 0.500, 0.500): 4 P at 2.37 Å
   Ge (0.000, 0.000, 0.500): 4 P at 2.32 Å
   P (0.243, 0.750, 0.625): 2 Ge at 2.32 Å, 2 Zn at 2.37 Å

B) P-4m2, 79.3 Å³ per formula unit, relative energy 32 meV/atom; a = 3.793 Å, c = 5.510 Å
   Zn (0.000, 0.000, 0.000): 4 P at 2.34 Å
   Ge (0.500, 0.500, 0.500): 4 P at 2.34 Å
   P (0.000, 0.500, 0.250): 2 Zn at 2.34 Å, 2 Ge at 2.34 Å